## Mixtures of solids and their lowest-energy products at 0 K (computed)

GeBr2 + Zn -> Ge + ZnBr2   -37 ± 1.8 kcal/mol
YBr3 + CuBr2: no products of lower energy found
4 K2S + 27 Zn -> 2 KZn13 + K6ZnS4   -18 ± 30 kcal/mol
Ir2S3 + RuS2: no products of lower energy found
Tm2S3 + Sc -> ScS + 2 TmS   -31 ± 5 kcal/mol
WCl6 + OsCl4: no products of lower energy found
XeF6 + 6 Ag -> Xe + 6 AgF   -213 ± 6 kcal/mol
SrTe + Nd2Te3: no products of lower energy found

* * *

GeBr4 + 2 Pb = Ge + 2 PbBr2   -1.91 ± 0.14 eV
BeO + PuO2: no products of lower energy found
4 GaF3 + 3 Zr = 4 Ga + 3 ZrF4   -12.60 ± 0.4 eV
PdS + HfS2: no products of lower energy found
WO2 + 2 Ag2O = 2 Ag + Ag2WO4   -2.72 ± 0.18 eV
Pr2Se3 + Dy = DySe + 2 PrSe   -1.67 ± 0.2 eV
SnS2 + CeS2: no products of lower energy found
PuO2 + CdO: no products of lower energy found

* * *

3 GeBr2 + 2 Dy ⟶ 3 Ge + 2 DyBr3
Formation energies (kcal/mol): GeBr2 −40; Dy 0; Ge 0; DyBr3 −188.
ΔE = 3×(0) + 2×(−188) − 3×(−40) − 2×(0) = −256 ± 5 kcal/mol

Sb2Te3 + 2 Gd ⟶ 2 Sb + Gd2Te3
Formation energies (kcal/mol): Sb2Te3 −13; Gd 0; Sb 0; Gd2Te3 −189.
ΔE = 2×(0) + 1×(−189) − 1×(−13) − 2×(0) = −176 ± 6 kcal/mol

2 AlCl3 + SrCl2 ⟶ SrAl2Cl8
Formation energies (kcal/mol): AlCl3 −170; SrCl2 −200; SrAl2Cl8 −547.
ΔE = 1×(−547) − 2×(−170) − 1×(−200) = −7 ± 1.8 kcal/mol

TmN + 2 Hf ⟶ Tm + Hf2N
Formation energies (kcal/mol): TmN −91; Hf 0; Tm 0; Hf2N −91.
ΔE = 1×(0) + 1×(−91) − 1×(−91) − 2×(0) = 0 ± 8 kcal/mol

3 PtCl2 + 2 Bi ⟶ 3 Pt + 2 BiCl3
Formation energies (kcal/mol): PtCl2 −31.65; Bi 0.00; Pt 0.00; BiCl3 −92.80.
ΔE = 3×(0.00) + 2×(−92.80) − 3×(−31.65) − 2×(0.00) ≈ −91 ± 5 kcal/mol

SiI4 + 4 K ⟶ Si + 4 KI
Formation energies (kcal/mol): SiI4 −49.4; K 0.0; Si 0.0; KI −78.6.
ΔE = 1×(0.0) + 4×(−78.6) − 1×(−49.4) − 4×(0.0) ≈ −265 ± 4 kcal/mol

YI3 + InI3: no products of lower energy found

SiF4 + Tc: no products of lower energy found

* * *

HBr + InBr3: no products of lower energy found
Sb2O3 + Tl2O3 -> 2 TlSbO3   -59 ± 4 kcal/mol
Cs2S + 2 Li -> 2 Cs + Li2S   -21 ± 4 kcal/mol